Relaxed crystal structures (calculated, machine-learned potential, ±5 kJ/mol per atom)

### Rb2NaMnO4
Space group P2_1/m (No. 11), 16 atoms in the conventional cell
Cell: a = 5.888 Å, b = 5.932 Å, c = 7.844 Å, β = 92.42 °
Rb ×2; neighbours 10 O at 2.79–3.49 Å
Rb ×2; neighbours 9 O at 2.85–3.66 Å
Na ×2; neighbours 5 O at 2.25–2.38 Å
Mn ×2; neighbours 4 O at 1.69–1.71 Å
O ×4; neighbours 1 Mn at 1.71 Å, 2 Na at 2.29–2.38 Å, 5 Rb at 2.93–3.66 Å
O ×2; neighbours 1 Mn at 1.69 Å, 5 Rb at 2.79–3.03 Å
O ×2; neighbours 1 Mn at 1.70 Å, 1 Na at 2.25 Å, 4 Rb at 2.85–3.00 Å
Volume 136.9 Å³ per formula unit, formation energy -1427 kJ/mol

### K3Au8In8
Space group Pm (No. 6), 38 atoms in the conventional cell
Cell: a = 5.431 Å, b = 12.993 Å, c = 13.038 Å, β = 90.23 °
K ×2; neighbours 2 K at 2.89 Å, 8 Au at 3.38–4.09 Å, 6 In at 3.45–4.27 Å
K ×2; neighbours 8 Au at 3.51–4.05 Å, 8 In at 3.73–4.24 Å
K ×2; neighbours 2 K at 2.89 Å, 8 Au at 3.36–4.14 Å, 5 In at 3.47–4.21 Å
In ×2; neighbours 5 Au at 2.74–2.82 Å, 3 In at 3.19–3.33 Å, 2 K at 3.50–3.73 Å
In ×1; neighbours 5 Au at 2.74–2.82 Å, 3 In at 3.22–3.25 Å, 2 K at 3.92 Å
In ×1; neighbours 5 Au at 2.74–2.80 Å, 3 In at 3.22–3.30 Å, 2 K at 3.45 Å
In ×2; neighbours 5 Au at 2.74–2.83 Å, 3 In at 3.23–3.30 Å, 2 K at 3.51–3.87 Å
In ×1; neighbours 5 Au at 2.72–2.81 Å, 3 In at 3.19–3.31 Å, 2 K at 3.77 Å
In ×1; neighbours 5 Au at 2.76–2.80 Å, 3 In at 3.19–3.33 Å, 2 K at 3.47 Å
In ×2; neighbours 5 Au at 2.75–2.83 Å, 4 In at 3.16–3.53 Å, 3 K at 3.51–4.27 Å
In ×1; neighbours 5 Au at 2.77–2.83 Å, 5 In at 3.24–3.53 Å, 4 K at 3.62–4.21 Å
In ×1; neighbours 5 Au at 2.74–2.82 Å, 3 In at 3.24–3.51 Å, 2 K at 4.24 Å
In ×2; neighbours 5 Au at 2.75–2.84 Å, 4 In at 3.20–3.55 Å, 2 K at 3.53–4.16 Å
In ×1; neighbours 5 Au at 2.76–2.82 Å, 3 In at 3.19–3.55 Å, 4 K at 3.59–4.26 Å
In ×1; neighbours 5 Au at 2.74–2.84 Å, 5 In at 3.19–3.52 Å, 2 K at 3.76 Å
Au ×2; neighbours 5 In at 2.76–2.80 Å, 1 Au at 2.78 Å, 3 K at 3.38–4.09 Å
Au ×1; neighbours 1 Au at 2.74 Å, 5 In at 2.75–2.81 Å, 2 K at 3.62 Å
Au ×1; neighbours 5 In at 2.79–2.83 Å, 1 Au at 2.80 Å, 4 K at 3.39–4.04 Å
Au ×2; neighbours 5 In at 2.75–2.82 Å, 1 Au at 2.76 Å, 3 K at 3.38–4.14 Å
Au ×1; neighbours 5 In at 2.74–2.81 Å, 1 Au at 2.77 Å, 2 K at 3.67 Å
Au ×1; neighbours 5 In at 2.78–2.82 Å, 1 Au at 2.80 Å, 4 K at 3.36–4.06 Å
Au ×2; neighbours 5 In at 2.74–2.83 Å, 1 Au at 2.78 Å, 3 K at 3.59–4.05 Å
Au ×1; neighbours 5 In at 2.74–2.83 Å, 1 Au at 2.80 Å, 4 K at 3.69–3.71 Å
Au ×1; neighbours 5 In at 2.74–2.82 Å, 1 Au at 2.74 Å, 2 K at 3.51 Å
Au ×2; neighbours 5 In at 2.74–2.83 Å, 1 Au at 2.76 Å, 3 K at 3.62–3.64 Å
Au ×1; neighbours 5 In at 2.76–2.84 Å, 1 Au at 2.80 Å, 4 K at 3.68–3.77 Å
Au ×1; neighbours 5 In at 2.72–2.84 Å, 1 Au at 2.77 Å, 2 K at 3.89 Å
Volume 460.0 Å³ per formula unit, formation energy -403 kJ/mol